Relaxed crystal structures (computed, ±1.2 kcal/mol per atom)

Li9Co7O16
Space group P-1 (No. 2), 32 atoms in the conventional cell
Cell: a = 2.799 Å, b = 9.460 Å, c = 10.103 Å, α = 72.82 °, β = 82.10 °, γ = 89.99 °
Li ×2 at 0.5601 0.3181 0.8843
Li ×2 at 0.0553 0.8115 0.8753
Li ×2 at 0.3127 0.0600 0.3744
Li ×2 at 0.8125 0.5628 0.3739
Li ×1 at 0.0000 0.5000 0.0000
Co ×2 at 0.6276 0.6245 0.7555
Co ×2 at 0.1243 0.1271 0.7502
Co ×1 at 0.5000 0.0000 0.0000
Co ×2 at 0.7482 0.2504 0.4999
O ×2 at 0.0951 0.4862 0.8043
O ×2 at 0.5930 0.9863 0.8135
O ×2 at 0.4646 0.3416 0.0789
O ×2 at 0.9682 0.8578 0.0640
O ×2 at 0.8358 0.2330 0.3154
O ×2 at 0.3431 0.7319 0.3152
O ×2 at 0.2162 0.1085 0.5645
O ×2 at 0.7201 0.6092 0.5649
Volume 252.9 Å³ per formula unit, formation energy -1281 kcal/mol

---

Li13Ti28O56
Space group R3 (No. 146), 291 atoms in the conventional cell
Cell: a = 15.648 Å, c = 14.489 Å
Li ×9 at 0.7637 0.9526 0.9352
Li ×9 at 0.4286 0.2855 0.0179
Li ×9 at 0.9049 0.3809 0.9346
Li ×9 at 0.4762 0.0952 0.6844
Li ×3 at 0.6667 0.3333 0.5989
Ti ×9 at 0.8805 0.4753 0.4757
Ti ×9 at 0.8581 0.5720 0.6427
Ti ×9 at 0.6430 0.4277 0.1435
Ti ×9 at 0.9526 0.1894 0.9769
Ti ×9 at 0.6193 0.0238 0.8103
Ti ×9 at 0.4042 0.8798 0.8089
Ti ×9 at 0.8338 0.1673 0.8094
Ti ×9 at 0.6904 0.7376 0.8094
Ti ×3 at 0.6667 0.3333 0.9760
Ti ×9 at 0.6904 0.2381 0.8090
O ×9 at 0.7878 0.8472 0.8884
O ×3 at 0.6667 0.3333 0.2097
O ×9 at 0.3247 0.1550 0.0637
O ×9 at 0.9429 0.6787 0.7305
O ×9 at 0.4680 0.6936 0.7318
O ×9 at 0.6315 0.9263 0.8889
O ×9 at 0.8666 0.0836 0.8884
O ×9 at 0.9308 0.2762 0.8887
O ×9 at 0.5243 0.9052 0.7391
O ×9 at 0.9048 0.3810 0.0720
O ×9 at 0.5026 0.9906 0.8888
O ×9 at 0.7145 0.1430 0.8803
O ×9 at 0.6192 0.5245 0.5476
O ×9 at 0.6882 0.2474 0.0630
O ×9 at 0.6071 0.1211 0.7304
O ×9 at 0.8000 0.2498 0.7301
O ×9 at 0.0350 0.4067 0.7304
O ×9 at 0.5810 0.2262 0.8883
O ×9 at 0.6928 0.2280 0.5558
O ×3 at 0.6667 0.3333 0.7380
Volume 1024.1 Å³ per formula unit, formation energy -6891 kcal/mol

---

Na
Space group Pm-3n (No. 223), 8 atoms in the conventional cell
Cell: a = 6.697 Å
Na ×2 at 0.0000 0.0000 0.0000
Na ×6 at 0.5000 0.2500 0.0000
Volume 37.5 Å³ per formula unit, formation energy 0 kcal/mol
Same arrangement of atoms: Cr, Rb

---

Pr3Pd
Space group I4/mmm (No. 139), 8 atoms in the conventional cell
Cell: a = 4.411 Å, c = 10.812 Å
Pr ×4 at 0.5000 0.0000 0.7500
Pr ×2 at 0.0000 0.0000 0.5000
Pd ×2 at 0.5000 0.5000 0.5000
Volume 105.2 Å³ per formula unit, formation energy -17 kcal/mol
Same arrangement of atoms: Y3Ge

---

Li2VCPO7
Space group P-1 (No. 2), 24 atoms in the conventional cell
Cell: a = 4.919 Å, b = 6.231 Å, c = 8.395 Å, α = 95.61 °, β = 92.93 °, γ = 95.32 °
Li ×2 at 0.7435 0.0499 0.2361
Li ×2 at 0.3446 0.4705 0.7905
V ×2 at 0.8144 0.2557 0.6577
P ×2 at 0.7058 0.7446 0.5825
C ×2 at 0.7436 0.2514 0.9416
O ×2 at 0.9791 0.2924 0.8862
O ×2 at 0.4563 0.7942 0.1728
O ×2 at 0.1784 0.3187 0.5816
O ×2 at 0.4086 0.7964 0.5590
O ×2 at 0.6968 0.2570 0.0865
O ×2 at 0.1192 0.0560 0.3350
O ×2 at 0.2837 0.4444 0.3147
Volume 127.2 Å³ per formula unit, formation energy -650 kcal/mol

---

Sm2IrAu
Space group Fm-3m (No. 225), 16 atoms in the conventional cell
Cell: a = 7.051 Å
Sm ×8 at 0.7500 0.7500 0.7500
Ir ×4 at 0.0000 0.5000 0.0000
Au ×4 at 0.0000 0.0000 0.0000
Volume 87.7 Å³ per formula unit, formation energy -67 kcal/mol
Same arrangement of atoms: Ca2CdPb, Gd2AgGa, Ac2ZnGe, Eu2RhCu